# Ca2Mg5Si8O24 polymorphs (computed, from a machine-learned potential, ±6 kcal/mol)

a) P1, 554.2 Å³ per formula unit, relative energy 241.7 kcal/mol
   Ca: 5 O at 2.10–2.58 Å
   Mg: 4 to 5 O at 1.87–2.10 Å
   Si: 4 O at 1.56–1.67 Å
   O: 0 to 2 Si at 1.56–1.67 Å, 0 to 2 Mg at 1.87–2.10 Å, 0 to 1 Ca at 2.10–2.58 Å
b) C2/m, 452.8 Å³ per formula unit, relative energy 0.0 kcal/mol
   Ca: 8 O at 2.31–2.64 Å
   Mg: 6 O at 1.98–2.23 Å
   Si: 4 O at 1.58–1.66 Å
   O: 0 to 2 Si at 1.58–1.66 Å, 0 to 3 Mg at 1.98–2.23 Å, 0 to 1 Ca at 2.31–2.64 Å, 0 to 1 O at 1.58 Å

* * *

# Ca2MgAl2Si3O12 polymorphs (±3 kcal/mol)

a) P-1, 212.2 Å³ per formula unit, energy above the lowest 0.0 kcal/mol
   Ca: 8 O at 2.32–2.73 Å
   Mg: 6 O at 2.02–2.12 Å
   Al: 4 to 6 O at 1.72–2.05 Å
   Si: 4 O at 1.58–1.68 Å
   O: 0 to 2 Si at 1.58–1.68 Å, 1 to 2 Ca at 2.32–2.73 Å, 0 to 2 Mg at 2.02–2.12 Å, 0 to 3 Al at 1.72–2.05 Å
b) P1, 211.9 Å³ per formula unit, energy above the lowest 4.5 kcal/mol
   Ca: 8 O at 2.30–2.71 Å
   Mg: 6 O at 2.01–2.13 Å
   Al: 4 to 6 O at 1.73–2.04 Å
   Si: 4 O at 1.58–1.67 Å
   O: 0 to 2 Si at 1.58–1.67 Å, 0 to 2 Al at 1.73–2.04 Å, 1 to 2 Ca at 2.30–2.71 Å, 0 to 1 Mg at 2.01–2.13 Å

* * *

# Ca2MgCd polymorphs (±0.6 kcal/mol)

A) Fm-3m, 116.6 Å³ per formula unit, energy above the lowest 0.3 kcal/mol
   Ca: 4 Cd at 3.36 Å, 4 Mg at 3.36 Å, 6 Ca at 3.88 Å
   Mg: 8 Ca at 3.36 Å
   Cd: 8 Ca at 3.36 Å
B) P4/mmm, 116.8 Å³ per formula unit, energy above the lowest 0.0 kcal/mol
   Ca: 4 Cd at 3.36 Å, 4 Mg at 3.36 Å, 6 Ca at 3.87–3.89 Å
   Mg: 8 Ca at 3.36 Å
   Cd: 8 Ca at 3.36 Å

* * *

# Ca2MgLa2Ti3O12 polymorphs (±7 meV/atom)

A) P2_1, 231.5 Å³ per formula unit, energy above the lowest 10 meV/atom; a = 5.496 Å, b = 5.448 Å, c = 15.459 Å, β = 90.1 °
   Ca: 9 to 10 O at 2.31–3.14 Å
   La: 12 O at 2.32–3.40 Å
   Mg: 6 O at 1.97–2.13 Å
   Ti: 6 O at 1.88–2.09 Å
   O: 0 to 2 Ti at 1.88–2.09 Å, 0 to 4 Ca at 2.31–3.14 Å, 0 to 2 Mg at 1.97–2.13 Å, 0 to 4 La at 2.32–3.40 Å
B) P1, 232.1 Å³ per formula unit, energy above the lowest 0 meV/atom; a = 5.452 Å, b = 5.510 Å, c = 7.727 Å, α = 89.9 °, β = 89.9 °, γ = 89.8 °
   Ca: 9 to 10 O at 2.34–3.13 Å
   La: 12 O at 2.38–3.33 Å
   Mg: 6 O at 2.02–2.07 Å
   Ti: 6 O at 1.89–2.09 Å
   O: 1 to 2 Ti at 1.89–2.09 Å, 2 La at 2.38–3.33 Å, 1 to 2 Ca at 2.34–3.13 Å, 0 to 1 Mg at 2.02–2.07 Å